# Crystal structures (calculated, from a machine-learned potential, ±0.05 eV/atom)

### Sr2TbSbO6
Space group Fm-3m (No. 225), 40 atoms in the conventional cell
Cell: a = 8.308 Å
Sr ×8 at 0.7500 0.2500 0.2500; neighbours 12 O at 2.94 Å
Tb ×4 at 0.0000 0.0000 0.0000; neighbours 6 O at 2.20 Å
Sb ×4 at 0.0000 0.5000 0.0000; neighbours 6 O at 1.96 Å
O ×24 at 0.7356 0.0000 0.0000; neighbours 1 Sb at 1.96 Å, 1 Tb at 2.20 Å, 4 Sr at 2.94 Å
Volume 143.4 Å³ per formula unit, formation energy -2.959 eV/atom

### V6O11F
Space group Amm2 (No. 38), 36 atoms in the conventional cell
Cell: a = 2.956 Å, b = 6.249 Å, c = 19.359 Å
V ×2 at 0.5000 0.0000 0.9900; neighbours 4 O at 1.86 Å, 2 F at 2.04 Å
V ×2 at 0.0000 0.0000 0.8256; neighbours 6 O at 1.78–2.03 Å
V ×2 at 0.0000 0.0000 0.5062; neighbours 6 O at 1.77–2.01 Å
V ×2 at 0.5000 0.5000 0.8421; neighbours 6 O at 1.87–2.05 Å
V ×2 at 0.5000 0.0000 0.6654; neighbours 6 O at 1.90–1.98 Å
V ×2 at 0.0000 0.5000 0.6794; neighbours 5 O at 1.73–1.94 Å, 1 F at 2.26 Å
O ×2 at 0.0000 0.0000 0.9306; neighbours 3 V at 1.87–2.03 Å
O ×4 at 0.5000 0.2958 0.9997; neighbours 3 V at 1.86–1.96 Å
O ×4 at 0.5000 0.2022 0.8333; neighbours 3 V at 1.87–1.95 Å
O ×4 at 0.5000 0.6953 0.6647; neighbours 3 V at 1.90–1.94 Å
O ×2 at 0.0000 0.5000 0.9025; neighbours 3 V at 1.88–2.01 Å
O ×2 at 0.0000 0.0000 0.7338; neighbours 3 V at 1.78–1.98 Å
O ×2 at 0.0000 0.5000 0.7686; neighbours 3 V at 1.73–2.05 Å
O ×2 at 0.0000 0.0000 0.5977; neighbours 3 V at 1.77–1.97 Å
F ×2 at 0.0000 0.5000 0.5627; neighbours 3 V at 2.04–2.26 Å
Volume 178.8 Å³ per formula unit, formation energy -2.545 eV/atom

### LiAu3Sn4
Space group P6_3mc (No. 186), 16 atoms in the conventional cell
Cell: a = 4.453 Å, c = 20.476 Å
Li ×2 at 0.6667 0.3333 0.7128; neighbours 4 Au at 2.71–2.76 Å, 6 Sn at 3.07–3.13 Å
Sn ×2 at 0.0000 0.0000 0.7947; neighbours 4 Au at 2.67–2.77 Å, 3 Li at 3.07 Å, 3 Sn at 3.46 Å
Sn ×2 at 0.0000 0.0000 0.5295; neighbours 4 Au at 2.74–2.76 Å, 3 Sn at 3.24 Å
Sn ×2 at 0.6667 0.3333 0.1258; neighbours 4 Au at 2.69–2.91 Å, 3 Li at 3.13 Å, 3 Sn at 3.24 Å
Sn ×2 at 0.6667 0.3333 0.4081; neighbours 6 Au at 2.87–3.00 Å, 3 Sn at 3.46 Å
Au ×2 at 0.6667 0.3333 0.8453; neighbours 1 Li at 2.71 Å, 6 Sn at 2.77–2.87 Å, 1 Au at 2.83 Å
Au ×2 at 0.6667 0.3333 0.9838; neighbours 7 Sn at 2.74–3.00 Å, 1 Au at 2.83 Å
Au ×2 at 0.0000 0.0000 0.6644; neighbours 5 Sn at 2.67–2.76 Å, 3 Li at 2.76 Å
Volume 175.8 Å³ per formula unit, formation energy -0.232 eV/atom

### LiVSiCO7
Space group P2_1 (No. 4), 22 atoms in the conventional cell
Cell: a = 5.487 Å, b = 6.239 Å, c = 8.106 Å, β = 94.43 °
Li ×2 at 0.7435 0.4011 0.3293; neighbours 4 O at 1.92–2.04 Å
V ×2 at 0.2889 0.2690 0.1681; neighbours 6 O at 1.76–1.99 Å
Si ×2 at 0.2409 0.7695 0.0560; neighbours 4 O at 1.60–1.65 Å
C ×2 at 0.2355 0.2416 0.4620; neighbours 3 O at 1.22–1.32 Å
O ×2 at 0.7955 0.6932 0.3957; neighbours 1 C at 1.22 Å, 1 Li at 1.92 Å
O ×2 at 0.4456 0.2659 0.3975; neighbours 1 C at 1.31 Å, 1 Li at 1.96 Å, 1 V at 1.99 Å
O ×2 at 0.0588 0.2657 0.3428; neighbours 1 C at 1.32 Å, 1 Li at 1.92 Å, 1 V at 1.97 Å
O ×2 at 0.2996 0.9833 0.1650; neighbours 1 Si at 1.62 Å, 1 V at 1.78 Å
O ×2 at 0.2975 0.5612 0.1679; neighbours 1 Si at 1.60 Å, 1 V at 1.82 Å
O ×2 at 0.6094 0.2794 0.1070; neighbours 1 Si at 1.61 Å, 1 V at 1.86 Å, 1 Li at 2.04 Å
O ×2 at 0.9496 0.7723 0.9899; neighbours 1 Si at 1.65 Å, 1 V at 1.76 Å
Volume 138.3 Å³ per formula unit, formation energy -2.218 eV/atom

### MgMo3WTe4S4
Space group R3m (No. 160), 39 atoms in the conventional cell
Cell: a = 3.319 Å, c = 87.413 Å
Mg ×3 at 0.3333 0.6667 0.1577; neighbours 2 Te at 3.10–3.14 Å, 6 Mg at 3.32 Å
Te ×3 at 0.3333 0.6667 0.1217; neighbours 3 W at 2.69 Å, 1 Mg at 3.14 Å
Te ×3 at 0.3333 0.6667 0.1931; neighbours 3 Mo at 2.68 Å, 1 Mg at 3.10 Å
Te ×3 at 0.6667 0.3333 0.9027; neighbours 3 Mo at 2.69 Å
Te ×3 at 0.3333 0.6667 0.0786; neighbours 3 W at 2.69 Å
Mo ×3 at 0.3333 0.6667 0.8812; neighbours 6 Te at 2.68 Å, 6 Mo at 3.32 Å
Mo ×3 at 0.3333 0.6667 0.0250; neighbours 6 S at 2.44 Å
Mo ×3 at 0.6667 0.3333 0.9564; neighbours 6 S at 2.44 Å
W ×3 at 0.6667 0.3333 0.1002; neighbours 6 Te at 2.69 Å, 6 W at 3.32 Å
S ×3 at 0.3333 0.6667 0.9737; neighbours 3 Mo at 2.44 Å
S ×3 at 0.6667 0.3333 0.0078; neighbours 3 Mo at 2.44 Å
S ×3 at 0.6667 0.3333 0.0423; neighbours 3 Mo at 2.44 Å
S ×3 at 0.3333 0.6667 0.9391; neighbours 3 Mo at 2.44 Å
Volume 277.9 Å³ per formula unit, formation energy -0.456 eV/atom

### Ba2NiN6O12
Space group R-3 (No. 148), 63 atoms in the conventional cell
Cell: a = 7.549 Å, c = 18.325 Å
Ba ×6 at 0.3333 0.6667 0.9028; neighbours 12 O at 2.80–3.36 Å
Ni ×3 at 0.6667 0.3333 0.3333; neighbours 6 N at 2.08 Å
N ×18 at 0.7414 0.8009 0.0591; neighbours 2 O at 1.23–1.25 Å, 1 Ni at 2.08 Å
O ×18 at 0.4140 0.3209 0.2112; neighbours 1 N at 1.25 Å, 2 Ba at 2.80–2.88 Å
O ×18 at 0.5767 0.6932 0.0281; neighbours 1 N at 1.23 Å, 2 Ba at 2.88–3.36 Å
Volume 301.6 Å³ per formula unit, formation energy -0.887 eV/atom

### Li2NiNb6O18
Space group P1 (No. 1), 54 atoms in the conventional cell
Cell: a = 7.490 Å, b = 8.742 Å, c = 10.969 Å, α = 104.68 °, β = 96.76 °, γ = 113.32 °
Li ×1 at 0.0456 0.6718 0.9526; neighbours 6 O at 1.96–2.29 Å
Li ×1 at 0.5455 0.6719 0.4490; neighbours 6 O at 1.93–2.31 Å
Li ×1 at 0.8860 0.3450 0.1216; neighbours 6 O at 1.94–2.44 Å
Li ×1 at 0.3897 0.3465 0.6180; neighbours 6 O at 1.95–2.45 Å
Nb ×1 at 0.3363 0.6451 0.1594; neighbours 6 O at 1.84–2.16 Å
Nb ×1 at 0.5058 0.0145 0.5088; neighbours 6 O at 1.78–2.26 Å
Nb ×1 at 0.1559 0.3314 0.3311; neighbours 6 O at 1.79–2.14 Å
Nb ×1 at 0.3168 0.6666 0.6516; neighbours 6 O at 1.77–2.20 Å
Nb ×1 at 0.0279 0.0138 0.5069; neighbours 6 O at 1.80–2.14 Å
Nb ×1 at 0.5132 0.9704 0.9895; neighbours 6 O at 1.81–2.11 Å
Nb ×1 at 0.8531 0.6850 0.1764; neighbours 6 O at 1.79–2.20 Å
Nb ×1 at 0.6458 0.3370 0.3151; neighbours 6 O at 1.79–2.20 Å
Nb ×1 at 0.1902 0.3601 0.8338; neighbours 6 O at 1.83–2.18 Å
Nb ×1 at 0.8127 0.6502 0.6539; neighbours 6 O at 1.81–2.24 Å
Nb ×1 at 0.0047 0.0101 0.0049; neighbours 6 O at 1.82–2.23 Å
Nb ×1 at 0.6755 0.3296 0.8463; neighbours 6 O at 1.81–2.17 Å
Ni ×1 at 0.6928 0.9980 0.3039; neighbours 6 O at 1.83–1.94 Å
Ni ×1 at 0.1963 0.9990 0.8053; neighbours 6 O at 1.84–1.94 Å
O ×1 at 0.0181 0.8679 0.1008; neighbours 2 Nb at 1.84–2.03 Å, 1 Li at 2.14 Å
O ×1 at 0.3378 0.7765 0.0174; neighbours 2 Nb at 1.81–2.16 Å, 1 Li at 1.96 Å
O ×1 at 0.0662 0.5918 0.1347; neighbours 2 Nb at 1.86–2.11 Å, 2 Li at 2.00–2.29 Å
O ×1 at 0.0396 0.8903 0.6259; neighbours 2 Nb at 1.91–2.24 Å, 1 Ni at 1.94 Å
O ×1 at 0.4240 0.8854 0.2909; neighbours 1 Ni at 1.83 Å, 2 Nb at 2.02–2.26 Å
O ×1 at 0.3296 0.4664 0.0090; neighbours 2 Nb at 1.87–1.94 Å
O ×1 at 0.6548 0.7807 0.1850; neighbours 1 Ni at 1.90 Å, 2 Nb at 1.97–2.15 Å
O ×1 at 0.3598 0.7909 0.5198; neighbours 2 Nb at 1.87–2.00 Å, 1 Li at 2.15 Å
O ×1 at 0.7221 0.9213 0.4466; neighbours 1 Ni at 1.87 Å, 2 Nb at 2.06–2.19 Å, 1 Li at 2.06 Å
O ×1 at 0.0525 0.5839 0.6239; neighbours 2 Nb at 1.77–2.13 Å
O ×1 at 0.3542 0.5387 0.2820; neighbours 2 Nb at 1.84–2.08 Å, 1 Li at 1.93 Å
O ×1 at 0.3722 0.8873 0.7928; neighbours 1 Ni at 1.92 Å, 2 Nb at 2.00–2.09 Å
O ×1 at 0.0501 0.2157 0.1256; neighbours 2 Nb at 1.82–2.13 Å, 1 Li at 1.98 Å
O ×1 at 0.9795 0.7942 0.3446; neighbours 2 Nb at 1.79–2.13 Å
O ×1 at 0.3042 0.4571 0.5044; neighbours 2 Nb at 1.88–2.07 Å, 2 Li at 1.95–2.31 Å
O ×1 at 0.6348 0.7429 0.6552; neighbours 2 Nb at 1.81–2.20 Å, 1 Li at 2.13 Å
O ×1 at 0.9806 0.1068 0.3487; neighbours 1 Ni at 1.92 Å, 2 Nb at 1.96–2.14 Å
O ×1 at 0.6924 0.4562 0.1868; neighbours 2 Nb at 1.92 Å, 1 Li at 2.14 Å
O ×1 at 0.7179 0.9062 0.9503; neighbours 2 Nb at 1.89–1.92 Å
O ×1 at 0.3779 0.2441 0.2876; neighbours 2 Nb at 1.79–2.14 Å
O ×1 at 0.3512 0.5339 0.7654; neighbours 2 Nb at 1.91–1.96 Å, 1 Li at 2.13 Å
O ×1 at 0.7144 0.5360 0.4609; neighbours 2 Nb at 1.88–2.00 Å, 1 Li at 2.06 Å
O ×1 at 0.0730 0.2135 0.6311; neighbours 2 Nb at 1.80–2.14 Å, 1 Li at 2.23 Å
O ×1 at 0.0006 0.8065 0.8325; neighbours 1 Ni at 1.86 Å, 2 Nb at 2.04–2.23 Å, 1 Li at 2.06 Å
O ×1 at 0.6428 0.1047 0.1767; neighbours 1 Ni at 1.94 Å, 2 Nb at 1.99–2.20 Å, 1 Li at 2.44 Å
O ×1 at 0.9643 0.4051 0.3232; neighbours 2 Nb at 1.79–2.20 Å, 1 Li at 2.09 Å
O ×1 at 0.3106 0.1034 0.5024; neighbours 2 Nb at 1.91–1.96 Å, 1 Li at 1.98 Å
O ×1 at 0.6776 0.4600 0.7025; neighbours 2 Nb at 1.82–2.17 Å, 1 Li at 1.97 Å
O ×1 at 0.0407 0.1123 0.8489; neighbours 1 Ni at 1.84 Å, 2 Nb at 2.07–2.12 Å
O ×1 at 0.3766 0.2232 0.7957; neighbours 1 Ni at 1.93 Å, 2 Nb at 2.00–2.18 Å, 1 Li at 2.45 Å
O ×1 at 0.6869 0.1867 0.4224; neighbours 1 Ni at 1.84 Å, 2 Nb at 2.06–2.10 Å
O ×1 at 0.7428 0.5418 0.9659; neighbours 2 Nb at 1.81–2.20 Å, 1 Li at 2.14 Å
O ×1 at 0.6446 0.1338 0.6734; neighbours 2 Nb at 1.78–2.13 Å
O ×1 at 0.2990 0.0702 0.9819; neighbours 1 Ni at 1.84 Å, 2 Nb at 2.11 Å
O ×1 at 0.9773 0.4118 0.8479; neighbours 2 Nb at 1.83–2.08 Å, 1 Li at 2.09 Å
O ×1 at 0.6876 0.2067 0.9573; neighbours 2 Nb at 1.83–2.11 Å, 1 Li at 1.94 Å
Volume 309.2 Å³ per formula unit, formation energy -2.540 eV/atom

### MgHfCu2
Space group P4/mmm (No. 123), 4 atoms in the conventional cell
Cell: a = 4.577 Å, c = 3.074 Å
Hf ×1 at 0.5000 0.5000 0.5000; neighbours 8 Cu at 2.76 Å, 2 Hf at 3.07 Å, 4 Mg at 3.24 Å
Mg ×1 at 0.0000 0.0000 0.5000; neighbours 8 Cu at 2.76 Å, 2 Mg at 3.07 Å, 4 Hf at 3.24 Å
Cu ×2 at 0.0000 0.5000 0.0000; neighbours 4 Hf at 2.76 Å, 4 Mg at 2.76 Å, 6 Cu at 3.07–3.24 Å
Volume 64.4 Å³ per formula unit, formation energy -0.038 eV/atom